# Relaxed crystal structure (computed, ±0.03 eV/atom)

### Li5Cr5O12
Space group P1 (No. 1), 44 atoms in the conventional cell
Cell: a = 4.935 Å, b = 4.954 Å, c = 19.191 Å, α = 85.17 °, β = 87.09 °, γ = 60.69 °
Li ×1; neighbours 6 O at 2.00–2.30 Å
Li ×1; neighbours 6 O at 2.03–2.24 Å
Li ×1; neighbours 6 O at 2.00–2.13 Å
Li ×1; neighbours 6 O at 1.99–2.20 Å
Li ×1; neighbours 6 O at 1.99–2.28 Å
Li ×1; neighbours 6 O at 2.02–2.23 Å
Li ×1; neighbours 6 O at 1.93–2.29 Å
Li ×1; neighbours 6 O at 2.06–2.21 Å
Li ×1; neighbours 6 O at 2.02–2.40 Å
Li ×1; neighbours 6 O at 2.01–2.32 Å
Cr ×1; neighbours 6 O at 1.94–1.98 Å
Cr ×1; neighbours 6 O at 1.90–1.97 Å
Cr ×1; neighbours 6 O at 1.94–1.98 Å
Cr ×1; neighbours 6 O at 1.77–1.97 Å
Cr ×1; neighbours 6 O at 1.79–2.05 Å
Cr ×1; neighbours 6 O at 1.92–1.97 Å
Cr ×1; neighbours 6 O at 1.93–1.97 Å
Cr ×1; neighbours 6 O at 1.94–1.98 Å
Cr ×1; neighbours 6 O at 1.76–2.05 Å
Cr ×1; neighbours 6 O at 1.73–2.02 Å
O ×1; neighbours 3 Cr at 1.94–1.97 Å, 2 Li at 2.08–2.21 Å
O ×1; neighbours 3 Cr at 1.90–1.96 Å, 2 Li at 2.20–2.32 Å
O ×1; neighbours 3 Cr at 1.95–1.97 Å, 2 Li at 2.05–2.14 Å
O ×1; neighbours 2 Cr at 1.85–1.97 Å, 3 Li at 2.00–2.08 Å
O ×1; neighbours 2 Cr at 1.77–2.05 Å, 3 Li at 2.13–2.28 Å
O ×1; neighbours 3 Cr at 1.94–1.97 Å, 2 Li at 2.11–2.17 Å
O ×1; neighbours 2 Cr at 1.85–1.91 Å, 3 Li at 2.02–2.12 Å
O ×1; neighbours 3 Cr at 1.94–1.96 Å, 2 Li at 2.12–2.18 Å
O ×1; neighbours 3 Cr at 1.92–1.97 Å, 2 Li at 2.08–2.16 Å
O ×1; neighbours 2 Cr at 1.87–1.94 Å, 3 Li at 1.99–2.13 Å
O ×1; neighbours 3 Cr at 1.92–1.98 Å, 2 Li at 2.10–2.13 Å
O ×1; neighbours 3 Cr at 1.91–1.98 Å, 2 Li at 2.12–2.20 Å
O ×1; neighbours 2 Cr at 1.85–1.95 Å, 3 Li at 2.09–2.30 Å
O ×1; neighbours 2 Cr at 1.87–1.89 Å, 3 Li at 2.02–2.29 Å
O ×1; neighbours 3 Cr at 1.90–1.98 Å, 2 Li at 2.14 Å
O ×1; neighbours 2 Cr at 1.79–1.95 Å, 3 Li at 2.06–2.12 Å
O ×1; neighbours 2 Cr at 1.73–2.05 Å, 3 Li at 2.03–2.40 Å
O ×1; neighbours 2 Cr at 1.83–1.97 Å, 3 Li at 1.99–2.06 Å
O ×1; neighbours 3 Cr at 1.93–1.98 Å, 2 Li at 2.08–2.14 Å
O ×1; neighbours 3 Cr at 1.94–1.97 Å, 2 Li at 2.08–2.14 Å
O ×1; neighbours 2 Cr at 1.83–2.02 Å, 3 Li at 1.93–2.22 Å
O ×1; neighbours 3 Cr at 1.93–1.96 Å, 2 Li at 2.15–2.21 Å
O ×1; neighbours 2 Cr at 1.76–2.02 Å, 3 Li at 2.02–2.20 Å
O ×1; neighbours 2 Cr at 1.80–1.99 Å, 3 Li at 2.03–2.05 Å
Volume 203.8 Å³ per formula unit, formation energy -2.150 eV/atom